Li3R2P5O16, R = Mn, Co, Ni and Cu, space group P2/c (No. 13) (calculated, ±0.03 eV/atom)

compound     a (Å)  b (Å)  c (Å)   β (°)  energy of formation (eV/atom)
Li3Mn2P5O16  5.008  6.941  18.018  93.4   -2.538
Li3Co2P5O16  4.957  6.816  17.916  92.8   -2.390
Li3Ni2P5O16  4.924  6.759  17.884  92.4   -2.381
Li3Cu2P5O16  4.994  6.866  17.351  91.3   -2.292

* * *

Li3J2V3O12, J = Ti, Mn, Fe and Co, space group P2_1/c (No. 14) (±0.03 eV per atom)

compound     a (Å)  b (Å)  c (Å)   β (°)  volume per formula unit (Å³)  J–O distance (Å)  formation energy from the elements (eV per formula unit)
Li3Ti2V3O12  8.641  9.080  14.884  124.3  241.2                         1.79              -52.50
Li3Mn2V3O12  8.683  8.944  14.771  123.1  240.1                         1.87              -46.21
Li3Fe2V3O12  8.715  9.040  14.848  124.9  239.9                         1.93              -44.67
Li3Co2V3O12  8.722  8.958  14.870  124.5  239.4                         1.85              -41.05

* * *

Li3TiT3O8, T = V, Cr, Fe and Co, space group R-3m (No. 166) (±0.03 eV/atom)

compound    a (Å)  c (Å)   volume per formula unit (Å³)  T–O distance (Å)  energy of formation (eV/atom)
Li3TiV3O8   5.849  14.498  143.2                         2.02              -2.643
Li3TiCr3O8  5.807  14.451  140.7                         1.99              -2.546
Li3TiFe3O8  5.882  14.491  144.7                         2.02              -2.184
Li3TiCo3O8  5.617  14.398  131.1                         1.91              -1.991

* * *

Li3Cr3QO8, Q = Ti, Mn, Fe, Co, Ni and Cu, space group R-3m (No. 166) (±0.03 eV per atom)

compound    a (Å)  c (Å)   volume per formula unit (Å³)  Q–O distance (Å)  formation energy from the elements (eV per formula unit)
Li3Cr3TiO8  5.807  14.451  140.7                         1.94              -38.19
Li3Cr3MnO8  5.764  14.338  137.5                         1.90              -34.67
Li3Cr3FeO8  5.749  14.312  136.5                         1.89              -32.73
Li3Cr3CoO8  5.709  14.269  134.3                         1.90              -32.03
Li3Cr3NiO8  5.735  14.257  135.4                         1.88              -31.77
Li3Cr3CuO8  5.748  14.263  136.0                         1.97              -29.77